# Relaxed crystal structures (calculated, machine-learned potential, ±0.03 eV per atom)

NaAl3TaP3S3O24
Space group P1 (No. 1), 105 atoms in the conventional cell
Cell: a = 8.205 Å, b = 8.210 Å, c = 21.714 Å, α = 89.75 °, β = 89.66 °, γ = 60.18 °
Na: neighbours 6 O at 2.29–2.76 Å
Ta: neighbours 6 O at 1.84–2.08 Å
Al: neighbours 6 O at 1.78–2.03 Å
P: neighbours 4 O at 1.49–1.60 Å
S: neighbours 4 O at 1.43–1.51 Å
O: neighbours 0 to 1 S at 1.43–1.51 Å, 0 to 1 Al at 1.78–2.03 Å, 0 to 1 P at 1.49–1.60 Å, 0 to 1 Ta at 1.84–2.08 Å, 0 to 1 Na at 2.29–2.76 Å
Volume 423.0 Å³ per formula unit, formation energy -87.07 eV per formula unit

NaAl2Ta2P5SO24
Space group P1 (No. 1), 105 atoms in the conventional cell
Cell: a = 8.436 Å, b = 8.446 Å, c = 21.591 Å, α = 89.96 °, β = 89.97 °, γ = 60.10 °
Na: neighbours 6 O at 2.32–2.64 Å
Ta: neighbours 6 O at 1.88–2.09 Å
Al: neighbours 6 O at 1.79–2.02 Å
P: neighbours 4 O at 1.48–1.59 Å
S: neighbours 4 O at 1.44–1.51 Å
O: neighbours 0 to 1 P at 1.48–1.59 Å, 0 to 1 Ta at 1.88–2.09 Å, 0 to 1 S at 1.44–1.51 Å, 0 to 1 Al at 1.79–2.02 Å, 0 to 1 Na at 2.32–2.64 Å
Volume 444.5 Å³ per formula unit, formation energy -94.90 eV per formula unit